Crystal structures (computed, ±0.05 eV/atom)

### Na2ZnS2
Space group Ibam (No. 72), 20 atoms in the conventional cell
Cell: a = 6.380 Å, b = 11.092 Å, c = 5.853 Å
Na ×8 at 0.3495 0.1426 0.0000
Zn ×4 at 0.5000 0.5000 0.7500
S ×8 at 0.2153 0.1121 0.5000
Volume 103.5 Å³ per formula unit, formation energy -1.196 eV/atom

### Na2Zn3S4
Space group Pca2_1 (No. 29), 36 atoms in the conventional cell
Cell: a = 7.544 Å, b = 14.282 Å, c = 6.721 Å
Na ×4 at 0.9820 0.8566 0.9185
Na ×4 at 0.3521 0.3456 0.9851
Zn ×4 at 0.3499 0.5479 0.2312
Zn ×4 at 0.1273 0.0459 0.8262
Zn ×4 at 0.3882 0.7667 0.9376
S ×4 at 0.1473 0.7131 0.7567
S ×4 at 0.3541 0.2061 0.2788
S ×4 at 0.3534 0.9652 0.0107
S ×4 at 0.1146 0.4869 0.0542
Volume 181.0 Å³ per formula unit, formation energy -1.075 eV/atom

### Na2ZrS3
Space group C2/m (No. 12), 24 atoms in the conventional cell
Cell: a = 6.617 Å, b = 11.469 Å, c = 6.897 Å, β = 108.88 °
Na ×4 at 0.0000 0.6577 0.0000
Na ×2 at 0.0000 0.5000 0.5000
Na ×2 at 0.5000 0.5000 0.0000
Zr ×4 at 0.0000 0.8317 0.5000
S ×4 at 0.7856 0.0000 0.2775
S ×8 at 0.7441 0.6806 0.2765
Volume 123.8 Å³ per formula unit, formation energy -1.696 eV/atom

### Na19Zr11S30
Space group C2/m (No. 12), 120 atoms in the conventional cell
Cell: a = 20.123 Å, b = 11.353 Å, c = 10.934 Å, β = 102.52 °
Na ×8 at 0.1021 0.8402 0.8055
Na ×8 at 0.1993 0.3387 0.6015
Na ×4 at 0.0000 0.3417 0.0000
Na ×4 at 0.1006 0.5000 0.8003
Na ×4 at 0.2038 0.0000 0.6011
Na ×2 at 0.5000 0.5000 0.0000
Na ×4 at 0.3000 0.5000 0.8999
Na ×4 at 0.0993 0.5000 0.2990
Zr ×4 at 0.5000 0.1621 0.5000
Zr ×8 at 0.0990 0.1671 0.3023
Zr ×8 at 0.1988 0.6695 0.1018
Zr ×2 at 0.5000 0.5000 0.5000
S ×8 at 0.3053 0.8194 0.6647
S ×8 at 0.4079 0.3325 0.4626
S ×8 at 0.2047 0.3206 0.8685
S ×8 at 0.0036 0.3201 0.2680
S ×8 at 0.1029 0.8228 0.0688
S ×4 at 0.1870 0.0000 0.3478
S ×4 at 0.2862 0.5000 0.1477
S ×4 at 0.0908 0.5000 0.5473
S ×4 at 0.3884 0.0000 0.9470
S ×4 at 0.4932 0.5000 0.7379
Volume 1219.3 Å³ per formula unit, formation energy -1.691 eV/atom

### NaSb
Space group P2_1/c (No. 14), 16 atoms in the conventional cell
Cell: a = 6.713 Å, b = 6.278 Å, c = 12.308 Å, β = 117.42 °
Na ×4 at 0.7670 0.8388 0.4601
Na ×4 at 0.7706 0.1011 0.1742
Sb ×4 at 0.7111 0.3400 0.3975
Sb ×4 at 0.6947 0.5996 0.2033
Volume 57.6 Å³ per formula unit, formation energy -0.403 eV/atom

### Na3SbSe3
Space group P2_13 (No. 198), 28 atoms in the conventional cell
Cell: a = 8.926 Å
Na ×4 at 0.4174 0.9174 0.5826
Na ×4 at 0.6775 0.1775 0.3225
Na ×4 at 0.1866 0.6866 0.8134
Sb ×4 at 0.9636 0.4636 0.0364
Se ×12 at 0.4986 0.2625 0.6135
Volume 177.8 Å³ per formula unit, formation energy -0.982 eV/atom

### Na3SbSe4
Space group I-43m (No. 217), 16 atoms in the conventional cell
Cell: a = 7.412 Å
Na ×6 at 0.0000 0.0000 0.5000
Sb ×2 at 0.0000 0.0000 0.0000
Se ×8 at 0.6928 0.6928 0.6928
Volume 203.6 Å³ per formula unit, formation energy -0.882 eV/atom

### Na5SnSb3
Space group P2_1/c (No. 14), 72 atoms in the conventional cell
Cell: a = 18.423 Å, b = 9.110 Å, c = 12.360 Å, β = 98.24 °
Na ×4 at 0.0053 0.0705 0.3642
Na ×4 at 0.3477 0.0683 0.0131
Na ×4 at 0.3002 0.8247 0.5573
Na ×4 at 0.1809 0.0717 0.6745
Na ×4 at 0.5143 0.0613 0.3734
Na ×4 at 0.1287 0.8168 0.2240
Na ×4 at 0.1953 0.1523 0.4015
Na ×4 at 0.0269 0.1600 0.0822
Na ×4 at 0.5330 0.1785 0.0949
Na ×4 at 0.3720 0.1845 0.7458
Sn ×4 at 0.3309 0.9308 0.2798
Sn ×4 at 0.1725 0.5823 0.4466
Sb ×4 at 0.2926 0.6299 0.3195
Sb ×4 at 0.3657 0.1088 0.4659
Sb ×4 at 0.1185 0.8611 0.4868
Sb ×4 at 0.2156 0.0819 0.1441
Sb ×4 at 0.0666 0.3929 0.3379
Sb ×4 at 0.4530 0.8801 0.1702
Volume 256.6 Å³ per formula unit, formation energy -0.451 eV/atom

NaSnSb
Space group P6_3mc (No. 186), 6 atoms in the conventional cell
Cell: a = 4.256 Å, c = 11.810 Å
Na ×2 at 0.3333 0.6667 0.9984; neighbours 4 Sb at 3.27–3.75 Å, 3 Sn at 3.35 Å
Sn ×2 at 0.0000 0.0000 0.3052; neighbours 3 Sb at 2.86 Å, 3 Na at 3.35 Å
Sb ×2 at 0.3333 0.6667 0.6809; neighbours 3 Sn at 2.86 Å, 4 Na at 3.27–3.75 Å
Volume 92.6 Å³ per formula unit, formation energy −0.289 eV/atom

Na3SbTe3
Space group P2_13 (No. 198), 28 atoms in the conventional cell
Cell: a = 9.508 Å
Na ×4 at 0.0872 0.4128 0.5872; neighbours 6 Te at 3.26–3.41 Å, 1 Na at 3.78 Å, 3 Sb at 3.78 Å
Na ×4 at 0.6832 0.6832 0.6832; neighbours 6 Te at 3.19–3.39 Å, 1 Sb at 3.65 Å, 4 Na at 3.65–3.78 Å
Na ×4 at 0.8283 0.6717 0.3283; neighbours 6 Te at 3.19–3.34 Å, 3 Na at 3.65 Å
Sb ×4 at 0.5382 0.9618 0.0382; neighbours 3 Te at 2.79 Å, 4 Na at 3.65–3.78 Å
Te ×12 at 0.7599 0.6198 0.0038; neighbours 1 Sb at 2.79 Å, 6 Na at 3.19–3.41 Å
Volume 214.9 Å³ per formula unit, formation energy −0.756 eV/atom

NaSbTe2
Space group R-3m (No. 166), 12 atoms in the conventional cell
Cell: a = 4.334 Å, c = 22.477 Å
Na ×3 at 0.3333 0.6667 0.6667; neighbours 6 Te at 3.20 Å
Sb ×3 at 0.0000 0.0000 0.5000; neighbours 6 Te at 3.05 Å
Te ×6 at 0.3333 0.6667 0.4221; neighbours 3 Sb at 3.05 Å, 3 Na at 3.20 Å
Volume 121.9 Å³ per formula unit, formation energy −0.497 eV/atom
Same arrangement of atoms: TlBiSe2, K2BrCl, LaCeN2, TiVN2